## Crystal structures (computed, from a machine-learned potential, ±0.05 eV/atom)

Lu5NiPb3
Space group P6_3/mcm (No. 193), 18 atoms in the conventional cell
Cell: a = 8.836 Å, c = 6.444 Å
Lu ×6 at 0.0000 0.7569 0.7500
Lu ×4 at 0.6667 0.3333 0.0000
Ni ×2 at 0.0000 0.0000 0.5000
Pb ×6 at 0.0000 0.6032 0.2500
Volume 217.9 Å³ per formula unit, formation energy -0.626 eV/atom
Same arrangement of atoms: Ti5Si3C, Ho5BSi3, La5ZnPb3, Ho5Si3C

Lu2RuNi
Space group Fm-3m (No. 225), 16 atoms in the conventional cell
Cell: a = 6.592 Å
Lu ×8 at 0.2500 0.2500 0.2500
Ni ×4 at 0.5000 0.0000 0.0000
Ru ×4 at 0.0000 0.0000 0.0000
Volume 71.6 Å³ per formula unit, formation energy -0.474 eV/atom
Same arrangement of atoms: Sm2RhPd

LuNiSb
Space group F-43m (No. 216), 12 atoms in the conventional cell
Cell: a = 6.199 Å
Lu ×4 at 0.0000 0.0000 0.0000
Ni ×4 at 0.7500 0.7500 0.7500
Sb ×4 at 0.0000 0.0000 0.5000
Volume 59.6 Å³ per formula unit, formation energy -0.994 eV/atom
Same arrangement of atoms: ErNiSb, LiPrSn, ErAuPb, GdPtSb

LuNi5Si3
Space group Pnma (No. 62), 36 atoms in the conventional cell
Cell: a = 18.497 Å, b = 3.746 Å, c = 6.585 Å
Lu ×4 at 0.8562 0.2500 0.8766
Si ×4 at 0.7611 0.2500 0.3754
Si ×4 at 0.5760 0.2500 0.6522
Si ×4 at 0.5857 0.2500 0.0869
Ni ×4 at 0.7000 0.2500 0.6823
Ni ×4 at 0.5043 0.2500 0.3677
Ni ×4 at 0.9857 0.2500 0.6179
Ni ×4 at 0.7061 0.2500 0.0667
Ni ×4 at 0.8847 0.2500 0.3586
Volume 114.1 Å³ per formula unit, formation energy -0.709 eV/atom

## Crystal structures (±5 kJ/mol per atom)

### LuNi4Sn
Space group F-43m (No. 216), 24 atoms in the conventional cell
Cell: a = 6.958 Å
Lu ×4 at 0.2500 0.7500 0.2500; neighbours 12 Ni at 2.89 Å, 4 Sn at 3.01 Å
Ni ×16 at 0.3747 0.8747 0.6253; neighbours 6 Ni at 2.45 Å, 3 Sn at 2.88 Å, 3 Lu at 2.89 Å
Sn ×4 at 0.5000 0.5000 0.5000; neighbours 12 Ni at 2.88 Å, 4 Lu at 3.01 Å
Volume 84.2 Å³ per formula unit, formation energy -256 kJ/mol

### LuNi2Sn
Space group Fm-3m (No. 225), 16 atoms in the conventional cell
Cell: a = 6.337 Å
Lu ×4 at 0.0000 0.0000 0.0000; neighbours 8 Ni at 2.74 Å, 6 Sn at 3.17 Å, 12 Lu at 4.48 Å
Ni ×8 at 0.2500 0.2500 0.2500; neighbours 4 Sn at 2.74 Å, 4 Lu at 2.74 Å
Sn ×4 at 0.0000 0.0000 0.5000; neighbours 8 Ni at 2.74 Å, 6 Lu at 3.17 Å
Volume 63.6 Å³ per formula unit, formation energy -230 kJ/mol